# Isostructural TiM2, M = Cr, Mn, Fe and Zn, P6_3/mmc (No. 194) (calculated, machine-learned potential, ±0.05 eV per atom)

compound  a (Å)  c (Å)  shortest distance from M (Å)  formation energy from the elements (eV per formula unit)
TiCr2     4.896  7.936  2.40                          -0.17
TiMn2     4.784  7.879  2.31                          -0.71
TiFe2     4.809  7.804  2.37                          -0.68
TiZn2     5.055  8.140  2.45                          -0.54

---

# Isostructural TiJAl, J = Cr, Mn, Fe, Ni and Cu, Amm2 (No. 38)

- TiCrAl: a 8.251 Å, b 5.013 Å, c 8.614 Å, shortest distance from J 2.34 Å, energy of formation -0.56 eV per formula unit
- TiMnAl: a 8.162 Å, b 4.969 Å, c 8.558 Å, shortest distance from J 2.29 Å, energy of formation -0.91 eV per formula unit
- TiFeAl: a 8.080 Å, b 4.972 Å, c 8.487 Å, shortest distance from J 2.37 Å, energy of formation -1.02 eV per formula unit
- TiNiAl: a 7.967 Å, b 4.990 Å, c 8.401 Å, shortest distance from J 2.38 Å, energy of formation -1.44 eV per formula unit
- TiCuAl: a 8.073 Å, b 5.064 Å, c 8.537 Å, shortest distance from J 2.40 Å, energy of formation -0.84 eV per formula unit

---

# Isostructural TiNL, L = Cl, Br and I, Pmmn (No. 59) (±0.03 eV/atom)

| compound | a (Å) | b (Å) | c (Å) | L–Ti distance (Å) | formation energy from the elements (eV/atom) |
| --- | --- | --- | --- | --- | --- |
| TiNCl | 3.241 | 3.931 | 7.741 | 2.43 | -1.640 |
| TiNBr | 3.340 | 3.922 | 8.233 | 2.58 | -1.443 |
| TiNI | 3.508 | 3.933 | 8.859 | 2.79 | -1.204 |

---

# Isostructural ZV2Os, Z = Ti, Cr, Mn and Fe, Fm-3m (No. 225) (±0.05 eV per atom)

compound,a (Å),volume per formula unit (Å³),formation energy (eV per formula unit)
TiV2Os,6.075,56.0,-1.19
CrV2Os,5.936,52.3,-1.22
MnV2Os,5.911,51.6,-1.12
FeV2Os,5.928,52.1,-0.80